X2CN2O2 (P-3m1), X = Nd, Sm, Gd, Dy, Ho, Er and Tm (calculated, ±0.03 eV/atom)

compound,a (Å),c (Å),volume per formula unit (Å³),formation energy from the elements (eV/atom)
Nd2CN2O2,3.860,8.263,106.6,-2.272
Sm2CN2O2,3.805,8.219,103.0,-2.275
Gd2CN2O2,3.762,8.195,100.4,-2.298
Dy2CN2O2,3.704,8.138,96.7,-2.334
Ho2CN2O2,3.684,8.119,95.4,-2.354
Er2CN2O2,3.667,8.099,94.3,-2.367
Tm2CN2O2,3.646,8.085,93.1,-2.358


Coordination of C by N alone, 1496 crystal sites

neighbours  share
3           46%
2           39%
1           13%
4           2%


Bond lengths by coordination number

bond: C–N, Si–N, Ge–N, Sn–N, Pb–N
neighbours: 4, 4, 4, 4, 4
average length, median (Å): 1.47, 1.73, 1.85, 2.07, 2.20
average length, middle 80% (Å): 1.46–1.56, 1.71–1.77, 1.83–1.90, 2.05–2.11, 2.17–2.68
crystals: 12, 205, 79, 32, 13
example: Ba7CN6, SnSiN2, Mg7GeN6, CoSnN2, Ca7PbN6


C2PN3S2 polymorphs (±1.2 kcal/mol)

A) P-1, 147.2 Å³ per formula unit, energy above the lowest 1.3 kcal/mol
   P: 4 N at 1.57–1.66 Å
   C: 1 N at 1.20 Å, 1 S at 1.55 Å
   S: 1 C at 1.55 Å
   N: 0 to 1 C at 1.20 Å, 1 to 2 P at 1.57–1.66 Å

B) P2_1/c, 144.9 Å³ per formula unit, energy above the lowest 1.1 kcal/mol
   P: 4 N at 1.58–1.67 Å
   C: 1 N at 1.19–1.21 Å, 1 S at 1.55–1.57 Å
   S: 1 C at 1.55–1.57 Å
   N: 1 to 2 P at 1.58–1.67 Å, 0 to 1 C at 1.19–1.21 Å

C) P-1, 142.3 Å³ per formula unit, energy above the lowest 0.0 kcal/mol
   P: 4 N at 1.56–1.65 Å
   C: 1 N at 1.20 Å, 1 S at 1.56 Å
   S: 1 C at 1.56 Å
   N: 0 to 1 C at 1.20 Å, 1 to 2 P at 1.56–1.65 Å


Crystal structures (±0.05 eV per atom)

### C3N4
Space group P1 (No. 1), 14 atoms in the conventional cell
Cell: a = 4.667 Å, b = 4.687 Å, c = 6.442 Å, α = 89.93 °, β = 89.22 °, γ = 60.22 °
C ×1 at 0.5321 0.9282 0.5009; neighbours 3 N at 1.33–1.45 Å
C ×1 at 0.5302 0.4586 0.4822; neighbours 3 N at 1.31–1.42 Å
C ×1 at 0.1526 0.2273 0.0184; neighbours 3 N at 1.31–1.42 Å
C ×1 at 0.1548 0.6984 0.9989; neighbours 3 N at 1.33–1.44 Å
C ×1 at 0.0029 0.4591 0.5179; neighbours 3 N at 1.31–1.43 Å
C ×1 at 0.6280 0.2271 0.9817; neighbours 3 N at 1.31–1.42 Å
N ×1 at 0.4703 0.5466 0.9361; neighbours 2 C at 1.33 Å
N ×1 at 0.8516 0.2891 0.4980; neighbours 2 C at 1.31 Å
N ×1 at 0.8442 0.7787 0.5631; neighbours 2 C at 1.33 Å
N ×1 at 0.9778 0.0527 0.9992; neighbours 3 C at 1.42–1.44 Å
N ×1 at 0.3543 0.2835 0.5008; neighbours 3 C at 1.42–1.45 Å
N ×1 at 0.9900 0.5482 0.0609; neighbours 2 C at 1.33 Å
N ×1 at 0.3696 0.7777 0.4391; neighbours 2 C at 1.33 Å
N ×1 at 0.4751 0.0581 0.0027; neighbours 2 C at 1.31 Å
Volume 61.1 Å³ per formula unit, formation energy 2.97 eV per formula unit

### Ba3FeS4Br
Space group Pnma (No. 62), 36 atoms in the conventional cell
Cell: a = 12.302 Å, b = 9.588 Å, c = 8.425 Å
Ba ×4 at 0.0237 0.7500 0.9164; neighbours 6 S at 3.00–3.22 Å, 2 Br at 3.25–3.63 Å
Ba ×8 at 0.8362 0.4785 0.5881; neighbours 7 S at 3.22–3.62 Å, 2 Br at 3.35–3.40 Å
Fe ×4 at 0.8943 0.7500 0.3109; neighbours 4 S at 2.23–2.26 Å
S ×8 at 0.0720 0.4517 0.8118; neighbours 1 Fe at 2.23 Å, 5 Ba at 3.05–3.62 Å
S ×4 at 0.2143 0.7500 0.1389; neighbours 1 Fe at 2.25 Å, 5 Ba at 3.00–3.56 Å
S ×4 at 0.9920 0.7500 0.5381; neighbours 1 Fe at 2.26 Å, 5 Ba at 3.21–3.26 Å
Br ×4 at 0.2668 0.7500 0.6720; neighbours 6 Ba at 3.25–3.63 Å
Volume 248.4 Å³ per formula unit, formation energy -17.94 eV per formula unit


Crystal structure (±1.2 kcal/mol per atom)

### CN
Space group P2_1/c (No. 14), 32 atoms in the conventional cell
Cell: a = 7.951 Å, b = 5.522 Å, c = 13.814 Å, β = 109.01 °
C ×4; neighbours 3 C at 1.41 Å
C ×4; neighbours 1 N at 1.16 Å, 1 C at 1.41 Å
C ×4; neighbours 1 N at 1.16 Å, 1 C at 1.41 Å
C ×4; neighbours 1 N at 1.16 Å, 1 C at 1.41 Å
N ×4
N ×4; neighbours 1 C at 1.16 Å
N ×4; neighbours 1 C at 1.16 Å
N ×4; neighbours 1 C at 1.16 Å
Volume 35.8 Å³ per formula unit, formation energy 60 kcal/mol